Relaxed crystal structures (calculated, ±3 kJ/mol per atom)

NaBaCe2C4O12F
Space group P6_3/mmc (No. 194), 42 atoms in the conventional cell
Cell: a = 5.060 Å, c = 22.798 Å
Ba ×2 at 0.0000 0.0000 0.5000
Na ×2 at 0.6667 0.3333 0.2500
Ce ×4 at 0.6667 0.3333 0.8534
C ×4 at 0.0000 0.0000 0.1773
C ×4 at 0.3333 0.6667 0.9337
O ×12 at 0.2921 0.1460 0.1760
O ×12 at 0.0407 0.5203 0.9351
F ×2 at 0.6667 0.3333 0.7500
Volume 252.7 Å³ per formula unit, formation energy -5270 kJ/mol

BaCeC2O6F
Space group P-3c1 (No. 165), 66 atoms in the conventional cell
Cell: a = 7.175 Å, c = 18.391 Å
Ba ×4 at 0.6667 0.3333 0.5542
Ba ×2 at 0.0000 0.0000 0.0000
Ce ×6 at 0.0000 0.6571 0.7500
C ×12 at 0.1403 0.3588 0.6165
O ×12 at 0.0782 0.3955 0.5565
O ×12 at 0.9110 0.5912 0.3215
O ×12 at 0.9883 0.2534 0.3810
F ×4 at 0.3333 0.6667 0.7956
F ×2 at 0.0000 0.0000 0.2500
Volume 136.6 Å³ per formula unit, formation energy -2962 kJ/mol

Ba2CeC3O9F
Space group P2_1/m (No. 11), 32 atoms in the conventional cell
Cell: a = 6.585 Å, b = 5.060 Å, c = 13.014 Å, β = 102.75 °
Ba ×2 at 0.2247 0.7500 0.4163
Ba ×2 at 0.2847 0.7500 0.0750
Ce ×2 at 0.7265 0.2500 0.2387
C ×2 at 0.8333 0.7500 0.1292
C ×2 at 0.7136 0.7500 0.7264
C ×2 at 0.7539 0.7500 0.4274
O ×4 at 0.8223 0.5300 0.3980
O ×4 at 0.6197 0.5322 0.7373
O ×2 at 0.6334 0.7500 0.4913
O ×4 at 0.0968 0.4714 0.8951
O ×2 at 0.6926 0.7500 0.1848
O ×2 at 0.8897 0.7500 0.7008
F ×2 at 0.4819 0.2500 0.0720
Volume 211.5 Å³ per formula unit, formation energy -4197 kJ/mol

BaCeC2O6F
Space group R-3m (No. 166), 66 atoms in the conventional cell
Cell: a = 5.035 Å, c = 37.917 Å
Ba ×3 at 0.6667 0.3333 0.3333
Ba ×3 at 0.3333 0.6667 0.1667
Ce ×6 at 0.6667 0.3333 0.0885
C ×6 at 0.6667 0.3333 0.2258
C ×6 at 0.3333 0.6667 0.2934
O ×18 at 0.5199 0.4801 0.2268
O ×18 at 0.1864 0.8136 0.2942
F ×6 at 0.6667 0.3333 0.1498
Volume 138.7 Å³ per formula unit, formation energy -2960 kJ/mol